## Relaxed crystal structures (computed, from a machine-learned potential, ±0.05 eV/atom)

ZrIn3
Space group I4/mmm (No. 139), 8 atoms in the conventional cell
Cell: a = 4.217 Å, c = 9.754 Å
Zr ×2 at 0.5000 0.5000 0.5000; neighbours 12 In at 2.98–3.22 Å, 4 Zr at 4.22 Å
In ×4 at 0.0000 0.5000 0.7500; neighbours 8 In at 2.98–3.22 Å, 4 Zr at 3.22 Å
In ×2 at 0.5000 0.5000 0.0000; neighbours 4 Zr at 2.98 Å, 8 In at 3.22 Å
Volume 86.7 Å³ per formula unit, formation energy -0.355 eV/atom

---

Ir
Space group Fm-3m (No. 225), 4 atoms in the conventional cell
Cell: a = 3.826 Å
Ir ×4 at 0.0000 0.0000 0.0000; neighbours 12 Ir at 2.71 Å
Volume 14.0 Å³ per formula unit, formation energy 0.000 eV/atom

---

K3Ir
Space group P6_3/mmc (No. 194), 8 atoms in the conventional cell
Cell: a = 7.586 Å, c = 5.539 Å
K ×6 at 0.3726 0.1863 0.7500; neighbours 12 K at 3.35–4.99 Å, 4 Ir at 3.38–3.80 Å
Ir ×2 at 0.6667 0.3333 0.2500; neighbours 12 K at 3.38–3.80 Å
Volume 138.0 Å³ per formula unit, formation energy 0.848 eV/atom

---

K3Ir
Space group Fm-3m (No. 225), 16 atoms in the conventional cell
Cell: a = 7.838 Å
K ×8 at 0.2500 0.7500 0.7500; neighbours 10 K at 3.39–3.92 Å, 4 Ir at 3.39 Å
K ×4 at 0.0000 0.0000 0.0000; neighbours 8 K at 3.39 Å, 6 Ir at 3.92 Å
Ir ×4 at 0.0000 0.5000 0.0000; neighbours 14 K at 3.39–3.92 Å
Volume 120.4 Å³ per formula unit, formation energy 0.836 eV/atom


## Relaxed crystal structures (±1.2 kcal/mol per atom)

### KLi6IrO6
Space group C2/m (No. 12), 28 atoms in the conventional cell
Cell: a = 6.602 Å, b = 8.162 Å, c = 5.268 Å, β = 108.00 °
K ×2 at 0.5000 0.0000 0.0000; neighbours 12 O at 2.93–3.05 Å
Li ×8 at 0.6692 0.6701 0.1582; neighbours 4 O at 1.91–1.93 Å
Li ×4 at 0.5000 0.1616 0.5000; neighbours 4 O at 1.91–1.95 Å
Ir ×2 at 0.0000 0.0000 0.5000; neighbours 6 O at 1.96–2.00 Å
O ×8 at 0.5986 0.6769 0.7742; neighbours 4 Li at 1.91–1.93 Å, 1 Ir at 2.00 Å, 2 K at 2.93–3.05 Å
O ×4 at 0.7280 0.0000 0.5786; neighbours 4 Li at 1.93–1.95 Å, 1 Ir at 1.96 Å, 2 K at 2.95–3.04 Å
Volume 135.0 Å³ per formula unit, formation energy -577 kcal/mol

---

### K3LiIrO4
Space group C2/c (No. 15), 36 atoms in the conventional cell
Cell: a = 10.645 Å, b = 9.593 Å, c = 5.841 Å, β = 104.10 °
K ×8 at 0.1539 0.9102 0.9760; neighbours 6 O at 2.66–3.14 Å
K ×4 at 0.5000 0.0950 0.7500; neighbours 6 O at 2.80–2.99 Å
Li ×4 at 0.5000 0.2303 0.2500; neighbours 4 O at 1.90 Å
Ir ×4 at 0.7500 0.7500 0.0000; neighbours 4 O at 1.91 Å
O ×8 at 0.3421 0.8626 0.7574; neighbours 1 Li at 1.91 Å, 1 Ir at 1.92 Å, 5 K at 2.66–3.14 Å
O ×8 at 0.5885 0.3236 0.5301; neighbours 1 Li at 1.90 Å, 1 Ir at 1.91 Å, 4 K at 2.66–2.82 Å
Volume 144.6 Å³ per formula unit, formation energy -306 kcal/mol

---

### K2IrN2
Space group Immm (No. 71), 10 atoms in the conventional cell
Cell: a = 3.242 Å, b = 4.652 Å, c = 13.330 Å
K ×4 at 0.0000 0.0000 0.6525; neighbours 5 N at 2.85 Å
Ir ×2 at 0.5000 0.5000 0.5000; neighbours 2 N at 1.78 Å
N ×4 at 0.5000 0.5000 0.6336; neighbours 1 Ir at 1.78 Å, 5 K at 2.85 Å
Volume 100.5 Å³ per formula unit, formation energy 41 kcal/mol

---

### K3IrN6O12
Space group P1 (No. 1), 22 atoms in the conventional cell
Cell: a = 7.354 Å, b = 7.399 Å, c = 9.142 Å, α = 113.70 °, β = 95.20 °, γ = 107.84 °
K ×1 at 0.0466 0.2045 0.6387; neighbours 7 O at 2.58–3.10 Å, 2 N at 3.01–3.50 Å
K ×1 at 0.1957 0.7715 0.9468; neighbours 8 O at 2.65–3.29 Å, 1 N at 3.44 Å
K ×1 at 0.5395 0.2847 0.8578; neighbours 7 O at 2.57–3.40 Å, 2 N at 3.09–3.16 Å
Ir ×1 at 0.6044 0.7564 0.7433; neighbours 2 N at 1.67–1.93 Å, 2 O at 1.98–2.05 Å
N ×1 at 0.5817 0.8708 0.6218; neighbours 1 Ir at 1.67 Å, 2 K at 3.09–3.50 Å
N ×1 at 0.8213 0.8267 0.3104; neighbours 1 N at 1.10 Å, 1 K at 3.01 Å
N ×1 at 0.2607 0.4273 0.1677; neighbours 1 N at 1.10 Å
N ×1 at 0.2372 0.2857 0.1873; neighbours 1 N at 1.10 Å, 1 K at 3.44 Å
N ×1 at 0.8834 0.8941 0.8451; neighbours 1 O at 1.33 Å, 1 Ir at 1.93 Å
N ×1 at 0.7299 0.6641 0.2172; neighbours 1 N at 1.10 Å, 1 K at 3.16 Å
O ×1 at 0.1912 0.0163 0.8017; neighbours 1 O at 1.43 Å, 3 K at 2.57–2.75 Å
O ×1 at 0.0582 0.6232 0.4356; neighbours 1 O at 1.20 Å
O ×1 at 0.3492 0.9447 0.3275; neighbours 1 O at 1.21 Å, 1 K at 3.14 Å
O ×1 at 0.9196 0.4142 0.9048; neighbours 1 O at 1.35 Å, 3 K at 2.59–2.73 Å
O ×1 at 0.3580 0.0995 0.4477; neighbours 1 O at 1.21 Å, 2 K at 3.10–3.40 Å
O ×1 at 0.0897 0.5281 0.5088; neighbours 1 O at 1.20 Å, 1 K at 3.02 Å
O ×1 at 0.7636 0.1543 0.1985; neighbours 1 O at 1.21 Å
O ×1 at 0.8536 0.4411 0.7751; neighbours 1 O at 1.35 Å, 3 K at 2.57–2.68 Å
O ×1 at 0.9824 0.9112 0.7337; neighbours 1 N at 1.33 Å, 1 O at 1.43 Å, 2 K at 2.58–3.06 Å
O ×1 at 0.5265 0.6772 0.9261; neighbours 1 O at 1.50 Å, 1 Ir at 2.05 Å, 2 K at 2.73–2.75 Å
O ×1 at 0.3896 0.5299 0.7580; neighbours 1 O at 1.50 Å, 1 Ir at 1.98 Å, 3 K at 2.65–2.78 Å
O ×1 at 0.6184 0.1745 0.1465; neighbours 1 O at 1.21 Å, 2 K at 3.12–3.29 Å
Volume 420.4 Å³ per formula unit, formation energy -69 kcal/mol

---

### K2Na2IrO4
Space group P2_1/c (No. 14), 36 atoms in the conventional cell
Cell: a = 5.960 Å, b = 11.096 Å, c = 9.266 Å, β = 112.71 °
K ×4 at 0.1642 0.3625 0.0027; neighbours 5 O at 2.64–2.72 Å
K ×4 at 0.1531 0.6332 0.7768; neighbours 5 O at 2.70–2.88 Å
Na ×4 at 0.4309 0.1125 0.9048; neighbours 5 O at 2.27–2.40 Å
Na ×4 at 0.0670 0.6083 0.4065; neighbours 5 O at 2.29–2.40 Å
Ir ×4 at 0.5136 0.3702 0.7714; neighbours 4 O at 1.90–1.92 Å
O ×4 at 0.2167 0.5342 0.2229; neighbours 1 Ir at 1.91 Å, 2 Na at 2.34–2.35 Å, 3 K at 2.68–2.88 Å
O ×4 at 0.2799 0.7305 0.0649; neighbours 1 Ir at 1.90 Å, 2 Na at 2.35–2.39 Å, 3 K at 2.68–2.80 Å
O ×4 at 0.2985 0.4654 0.6006; neighbours 1 Ir at 1.92 Å, 4 Na at 2.30–2.40 Å, 1 K at 2.82 Å
O ×4 at 0.7586 0.7749 0.7394; neighbours 1 Ir at 1.91 Å, 2 Na at 2.27–2.29 Å, 3 K at 2.64–2.74 Å
Volume 141.3 Å³ per formula unit, formation energy -290 kcal/mol

---

### KIr4O8
Space group I4/m (No. 87), 26 atoms in the conventional cell
Cell: a = 9.923 Å, c = 3.156 Å
K ×2 at 0.5000 0.5000 0.0000; neighbours 12 O at 2.93–3.41 Å
Ir ×8 at 0.1483 0.6682 0.5000; neighbours 6 O at 1.94–2.05 Å
O ×8 at 0.1598 0.5474 0.0000; neighbours 3 Ir at 1.94–1.98 Å, 1 K at 3.41 Å
O ×8 at 0.1490 0.8004 0.0000; neighbours 3 Ir at 2.04–2.05 Å, 2 K at 2.93 Å
Volume 155.4 Å³ per formula unit, formation energy -284 kcal/mol
Same arrangement of atoms: KRu4O8, KCr4O8, RbCr4O8, BaMn4O8

---

### K4IrO4
Space group C2/m (No. 12), 18 atoms in the conventional cell
Cell: a = 9.048 Å, b = 6.298 Å, c = 6.079 Å, β = 105.08 °
K ×4 at 0.6213 0.0000 0.8591; neighbours 6 O at 2.71–2.89 Å
K ×4 at 0.1918 0.0000 0.5876; neighbours 4 O at 2.63 Å
Ir ×2 at 0.0000 0.0000 0.0000; neighbours 4 O at 1.91 Å
O ×8 at 0.3910 0.7138 0.7989; neighbours 1 Ir at 1.91 Å, 5 K at 2.63–2.89 Å
Volume 167.2 Å³ per formula unit, formation energy -280 kcal/mol

---

### KIr4O8
Space group C2/m (No. 12), 26 atoms in the conventional cell
Cell: a = 13.852 Å, b = 3.142 Å, c = 9.521 Å, β = 130.49 °
K ×2 at 0.5000 0.5000 0.0000; neighbours 8 O at 2.59–3.34 Å
Ir ×4 at 0.3401 0.5000 0.1833; neighbours 6 O at 1.94–2.04 Å
Ir ×4 at 0.6422 0.0000 0.4708; neighbours 6 O at 1.98–2.04 Å
O ×4 at 0.7837 0.0000 0.9268; neighbours 3 Ir at 2.02–2.04 Å, 1 K at 2.60 Å
O ×4 at 0.6341 0.5000 0.5902; neighbours 3 Ir at 1.94–1.98 Å
O ×4 at 0.4563 0.0000 0.2642; neighbours 3 Ir at 1.98–2.01 Å, 2 K at 3.34 Å
O ×4 at 0.6650 0.5000 0.3579; neighbours 3 Ir at 2.03 Å, 1 K at 2.59 Å
Volume 157.6 Å³ per formula unit, formation energy -276 kcal/mol